# Crystal structures of NbNi2 (calculated, ±7 meV/atom)

1) P6_3/mmc, 38.5 Å³ per formula unit, energy above the lowest 5 meV/atom; a = 4.775 Å, c = 15.583 Å
   Nb (0.000, 0.000, 0.904): 12 Ni at 2.76–2.82 Å, 4 Nb at 2.91–3.00 Å
   Nb (0.667, 0.333, 0.156): 12 Ni at 2.80 Å, 4 Nb at 2.91–2.93 Å
   Ni (0.667, 0.333, 0.876): 6 Ni at 2.37–2.41 Å, 6 Nb at 2.79 Å
   Ni (0.500, 0.000, 0.000): 6 Ni at 2.37 Å, 6 Nb at 2.80–2.82 Å
   Ni (0.835, 0.670, 0.750): 6 Ni at 2.36–2.41 Å, 6 Nb at 2.76–2.80 Å

2) Fd-3m, 38.5 Å³ per formula unit, energy above the lowest 11 meV/atom; a = 6.752 Å; origin choice 2
   Nb (0.125, 0.125, 0.125): 12 Ni at 2.80 Å, 4 Nb at 2.92 Å
   Ni (0.250, 0.750, 0.000): 6 Ni at 2.39 Å, 6 Nb at 2.80 Å

3) P6_3/mmc, 38.4 Å³ per formula unit, energy above the lowest 0 meV/atom; a = 4.777 Å, c = 7.782 Å
   Nb (0.333, 0.667, 0.443): 12 Ni at 2.75–2.82 Å, 4 Nb at 2.90–3.00 Å
   Ni (0.000, 0.000, 0.500): 6 Ni at 2.39 Å, 6 Nb at 2.79 Å
   Ni (0.831, 0.169, 0.250): 6 Ni at 2.36–2.42 Å, 6 Nb at 2.75–2.82 Å

---

# Crystal structures of NbNi3

A) Pm-3m, 49.2 Å³ per formula unit, relative energy 146 meV/atom; a = 3.663 Å
   Nb (0.500, 0.500, 0.500): 12 Ni at 2.59 Å, 6 Nb at 3.66 Å
   Ni (0.500, 0.000, 0.000): 4 Nb at 2.59 Å, 8 Ni at 2.59 Å
B) P-6m2, 50.8 Å³ per formula unit, relative energy 430 meV/atom; a = 2.665 Å, c = 8.253 Å
   Nb (0.667, 0.333, 0.500): 6 Nb at 2.66 Å, 6 Ni at 2.67 Å
   Ni (0.667, 0.333, 0.000): 12 Ni at 2.48–2.66 Å
   Ni (0.000, 0.000, 0.764): 9 Ni at 2.48–2.66 Å, 3 Nb at 2.67 Å
C) Pmmn, 48.7 Å³ per formula unit, relative energy 0 meV/atom; a = 4.228 Å, b = 5.089 Å, c = 4.524 Å; origin choice 2
   Nb (0.750, 0.750, 0.151): 12 Ni at 2.55–2.63 Å, 4 Nb at 3.58 Å
   Ni (0.750, 0.250, 0.182): 8 Ni at 2.51–2.69 Å, 4 Nb at 2.55–2.59 Å
   Ni (0.250, 0.500, 0.341): 8 Ni at 2.51–2.69 Å, 4 Nb at 2.56–2.63 Å
D) I4/mmm, 48.7 Å³ per formula unit, relative energy 7 meV/atom; a = 3.619 Å, c = 7.438 Å
   Nb (0.000, 0.000, 0.000): 12 Ni at 2.56–2.59 Å, 4 Nb at 3.62 Å
   Ni (0.500, 0.000, 0.250): 8 Ni at 2.56–2.59 Å, 4 Nb at 2.59 Å
   Ni (0.500, 0.500, 0.000): 4 Nb at 2.56 Å, 8 Ni at 2.59 Å